# Crystal structures (calculated, machine-learned potential, ±0.05 eV per atom)

### BiOs3C9O9
Space group P-1 (No. 2), 44 atoms in the conventional cell
Cell: a = 7.303 Å, b = 9.144 Å, c = 12.396 Å, α = 81.43 °, β = 73.90 °, γ = 71.15 °
Bi ×2 at 0.9975 0.2012 0.4232; neighbours 3 Os at 2.74–3.09 Å
Os ×2 at 0.0655 0.2465 0.1646; neighbours 3 C at 1.88–1.91 Å, 2 Os at 2.63–2.65 Å, 1 Bi at 3.09 Å
Os ×2 at 0.1181 0.4355 0.2862; neighbours 3 C at 1.89–1.92 Å, 2 Os at 2.63–3.07 Å, 1 Bi at 2.75 Å
Os ×2 at 0.3509 0.0903 0.2679; neighbours 3 C at 1.89–1.92 Å, 2 Os at 2.65–3.07 Å, 1 Bi at 2.74 Å
C ×2 at 0.8053 0.3887 0.1699; neighbours 1 O at 1.14 Å, 1 Os at 1.91 Å
C ×2 at 0.1369 0.2588 0.0063; neighbours 1 O at 1.15 Å, 1 Os at 1.88 Å
C ×2 at 0.0291 0.0484 0.1665; neighbours 1 O at 1.15 Å, 1 Os at 1.91 Å
C ×2 at 0.9331 0.6209 0.3438; neighbours 1 O at 1.15 Å, 1 Os at 1.89 Å
C ×2 at 0.2937 0.4417 0.3725; neighbours 1 O at 1.15 Å, 1 Os at 1.90 Å
C ×2 at 0.2256 0.5354 0.1461; neighbours 1 O at 1.14 Å, 1 Os at 1.92 Å
C ×2 at 0.5215 0.0902 0.3583; neighbours 1 O at 1.15 Å, 1 Os at 1.89 Å
C ×2 at 0.5270 0.0924 0.1207; neighbours 1 O at 1.15 Å, 1 Os at 1.92 Å
C ×2 at 0.4109 0.8733 0.2930; neighbours 1 O at 1.15 Å, 1 Os at 1.89 Å
O ×2 at 0.6448 0.4659 0.1760; neighbours 1 C at 1.14 Å
O ×2 at 0.1869 0.2662 0.9097; neighbours 1 C at 1.15 Å
O ×2 at 0.9965 0.9325 0.1725; neighbours 1 C at 1.15 Å
O ×2 at 0.8181 0.7340 0.3777; neighbours 1 C at 1.15 Å
O ×2 at 0.4058 0.4401 0.4219; neighbours 1 C at 1.15 Å
O ×2 at 0.2908 0.5992 0.0655; neighbours 1 C at 1.14 Å
O ×2 at 0.6278 0.0934 0.4106; neighbours 1 C at 1.15 Å
O ×2 at 0.6368 0.0927 0.0343; neighbours 1 C at 1.15 Å
O ×2 at 0.4373 0.7421 0.3077; neighbours 1 C at 1.15 Å
Volume 375.5 Å³ per formula unit, formation energy -11.82 eV per formula unit

---

### Ba2ThCrTe7
Space group Pnma (No. 62), 44 atoms in the conventional cell
Cell: a = 12.545 Å, b = 6.169 Å, c = 18.671 Å
Ba ×4 at 0.8222 0.7500 0.9437; neighbours 10 Te at 3.50–3.71 Å, 2 Th at 4.80 Å
Ba ×4 at 0.9484 0.7500 0.2761; neighbours 10 Te at 3.53–3.72 Å, 4 Th at 4.87–5.13 Å
Th ×4 at 0.7893 0.7500 0.6256; neighbours 8 Te at 3.15–3.31 Å, 2 Cr at 3.85 Å, 6 Ba at 4.80–5.13 Å
Cr ×4 at 0.5000 0.0000 0.0000; neighbours 6 Te at 2.76–2.80 Å, 2 Cr at 3.08 Å, 2 Th at 3.85 Å
Te ×8 at 0.5735 0.0001 0.6015; neighbours 2 Te at 3.08 Å, 1 Th at 3.15 Å, 3 Ba at 3.57–3.62 Å
Te ×8 at 0.8055 0.9997 0.7722; neighbours 2 Te at 3.08 Å, 1 Th at 3.15 Å, 3 Ba at 3.54–3.57 Å
Te ×4 at 0.5418 0.7500 0.8807; neighbours 2 Cr at 2.76 Å, 1 Th at 3.17 Å, 3 Ba at 3.65–3.71 Å
Te ×4 at 0.8280 0.7500 0.4583; neighbours 2 Cr at 2.76 Å, 1 Th at 3.16 Å, 3 Ba at 3.62–3.72 Å
Te ×4 at 0.1379 0.7500 0.4157; neighbours 2 Cr at 2.80 Å, 2 Th at 3.31 Å, 2 Ba at 3.50–3.53 Å
Volume 361.3 Å³ per formula unit, formation energy -14.00 eV per formula unit

---

### NbN2Br5
Space group P1 (No. 1), 32 atoms in the conventional cell
Cell: a = 7.384 Å, b = 7.421 Å, c = 18.880 Å, α = 93.62 °, β = 95.22 °, γ = 107.37 °
Nb ×1 at 0.4281 0.5451 0.4144; neighbours 1 N at 1.78 Å, 5 Br at 2.45–2.84 Å
Nb ×1 at 0.1130 0.8645 0.9123; neighbours 1 N at 1.79 Å, 3 Br at 2.39–2.41 Å
Nb ×1 at 0.5880 0.5083 0.6011; neighbours 1 N at 1.94 Å, 5 Br at 2.38–3.41 Å
Nb ×1 at 0.0780 0.0828 0.0838; neighbours 1 N at 1.89 Å, 4 Br at 2.43–2.52 Å
Br ×1 at 0.1483 0.6662 0.4331; neighbours 1 Nb at 2.53 Å, 1 Br at 2.88 Å
Br ×1 at 0.5546 0.3047 0.3613; neighbours 1 Nb at 2.45 Å
Br ×1 at 0.8004 0.6372 0.9000; neighbours 1 Nb at 2.40 Å
Br ×1 at 0.2063 0.0534 0.8148; neighbours 1 Nb at 2.41 Å
Br ×1 at 0.6979 0.8498 0.4271; neighbours 1 Nb at 2.51 Å, 1 Br at 2.86 Å
Br ×1 at 0.0752 0.2969 0.3585; neighbours 2 Br at 2.32–2.88 Å, 1 Nb at 2.77 Å
Br ×1 at 0.7715 0.1278 0.8834; neighbours 1 Br at 2.32 Å
Br ×1 at 0.3466 0.7119 0.9463; neighbours 1 Nb at 2.39 Å
Br ×1 at 0.6307 0.2022 0.5637; neighbours 1 Nb at 2.45 Å
Br ×1 at 0.4154 0.7436 0.6293; neighbours 1 Nb at 2.51 Å
Br ×1 at 0.3101 0.3375 0.1640; neighbours 1 Nb at 2.46 Å
Br ×1 at 0.7616 0.9002 0.1078; neighbours 1 Nb at 2.43 Å
Br ×1 at 0.1286 0.2170 0.5884; neighbours 1 N at 1.78 Å, 1 Nb at 3.41 Å
Br ×1 at 0.9056 0.7146 0.6039; neighbours 1 Nb at 2.38 Å
Br ×1 at 0.2287 0.8514 0.1315; neighbours 1 Nb at 2.48 Å
Br ×1 at 0.9522 0.3363 0.0349; neighbours 1 Nb at 2.52 Å
Br ×1 at 0.4751 0.7456 0.2906; neighbours 1 Nb at 2.84 Å, 1 Br at 2.86 Å
Br ×1 at 0.6498 0.9607 0.7729; neighbours 1 Br at 2.32 Å
Br ×1 at 0.5495 0.4111 0.7231; neighbours 1 Nb at 2.47 Å
Br ×1 at 0.0704 0.0085 0.3015; neighbours 1 Br at 2.32 Å
N ×1 at 0.5090 0.3576 0.0021
N ×1 at 0.1427 0.0832 0.5083; neighbours 1 Br at 1.78 Å
N ×1 at 0.8207 0.4220 0.2074; neighbours 1 N at 1.10 Å
N ×1 at 0.0728 0.4299 0.7334; neighbours 1 N at 1.10 Å
N ×1 at 0.8855 0.5708 0.2291; neighbours 1 N at 1.10 Å
N ×1 at 0.0880 0.5422 0.7763; neighbours 1 N at 1.10 Å
N ×1 at 0.4642 0.4956 0.5048; neighbours 2 Nb at 1.78–1.94 Å
N ×1 at 0.1316 0.0215 0.9908; neighbours 2 Nb at 1.79–1.89 Å
Volume 244.7 Å³ per formula unit, formation energy -1.86 eV per formula unit

---

### MnGe3
Space group Pm-3m (No. 221), 4 atoms in the conventional cell
Cell: a = 4.120 Å
Mn ×1 at 0.0000 0.0000 0.0000; neighbours 12 Ge at 2.91 Å
Ge ×3 at 0.0000 0.5000 0.5000; neighbours 4 Mn at 2.91 Å
Volume 69.9 Å³ per formula unit, formation energy 1.08 eV per formula unit